Crystal structures (calculated, machine-learned potential, ±3 kJ/mol per atom)

### Na3Ti4SiP5O24
Space group P1 (No. 1), 111 atoms in the conventional cell
Cell: a = 8.549 Å, b = 8.572 Å, c = 21.595 Å, α = 90.17 °, β = 90.14 °, γ = 119.88 °
Na: neighbours 6 to 8 O at 2.28–2.92 Å
Ti: neighbours 6 O at 1.78–2.05 Å
Si: neighbours 4 O at 1.59–1.63 Å
P: neighbours 4 O at 1.51–1.55 Å
O: neighbours 0 to 1 P at 1.51–1.55 Å, 1 Ti at 1.78–2.05 Å, 0 to 2 Na at 2.28–2.92 Å, 0 to 1 Si at 1.59–1.63 Å
Volume 457.4 Å³ per formula unit, formation energy -10190 kJ/mol

---

### Na3Ti2Si2PO12
Space group Cc (No. 9), 80 atoms in the conventional cell
Cell: a = 15.120 Å, b = 8.775 Å, c = 8.819 Å, β = 125.45 °
Na ×4 at 0.2519 0.2494 0.5033; neighbours 6 O at 2.36–2.48 Å
Na ×4 at 0.8160 0.4337 0.3822; neighbours 8 O at 2.32–2.95 Å
Na ×4 at 0.6836 0.9343 0.1153; neighbours 8 O at 2.35–2.95 Å
Ti ×4 at 0.1023 0.2554 0.6424; neighbours 6 O at 1.80–2.08 Å
Ti ×4 at 0.8953 0.7562 0.3516; neighbours 6 O at 1.87–2.12 Å
Si ×4 at 0.9983 0.5424 0.7477; neighbours 4 O at 1.60–1.64 Å
Si ×4 at 0.3529 0.6000 0.4652; neighbours 4 O at 1.61–1.63 Å
P ×4 at 0.6467 0.5999 0.0331; neighbours 4 O at 1.52–1.54 Å
O ×4 at 0.1639 0.1351 0.8828; neighbours 1 P at 1.52 Å, 1 Ti at 2.05 Å, 1 Na at 2.38 Å
O ×4 at 0.0810 0.4358 0.7302; neighbours 1 Si at 1.64 Å, 1 Ti at 1.87 Å, 2 Na at 2.56–2.80 Å
O ×4 at 0.9687 0.1750 0.5301; neighbours 1 Si at 1.63 Å, 1 Ti at 1.80 Å, 1 Na at 2.95 Å
O ×4 at 0.8385 0.8628 0.1298; neighbours 1 Si at 1.62 Å, 1 Ti at 1.87 Å, 1 Na at 2.35 Å
O ×4 at 0.9221 0.5690 0.2739; neighbours 1 Si at 1.63 Å, 1 Ti at 1.91 Å, 2 Na at 2.58–2.84 Å
O ×4 at 0.0378 0.8319 0.4770; neighbours 1 P at 1.54 Å, 1 Ti at 1.88 Å, 1 Na at 2.95 Å
O ×4 at 0.2611 0.3154 0.7728; neighbours 1 Si at 1.62 Å, 1 Ti at 2.04 Å, 3 Na at 2.34–2.50 Å
O ×4 at 0.0797 0.3562 0.4315; neighbours 1 Si at 1.62 Å, 1 Ti at 1.90 Å, 2 Na at 2.35–2.48 Å
O ×4 at 0.6549 0.5714 0.5659; neighbours 1 P at 1.52 Å, 1 Ti at 2.08 Å, 2 Na at 2.42 Å
O ×4 at 0.7333 0.6780 0.2189; neighbours 1 P at 1.54 Å, 1 Ti at 2.12 Å, 3 Na at 2.38–2.48 Å
O ×4 at 0.9178 0.6412 0.5640; neighbours 1 Si at 1.60 Å, 1 Ti at 1.98 Å, 2 Na at 2.32–2.43 Å
O ×4 at 0.3443 0.4185 0.4323; neighbours 1 Si at 1.61 Å, 1 Ti at 1.94 Å, 2 Na at 2.36–2.42 Å
Volume 238.3 Å³ per formula unit, formation energy -5618 kJ/mol

---

### Na5Ti4Si3P3O24
Space group P1 (No. 1), 117 atoms in the conventional cell
Cell: a = 8.709 Å, b = 8.715 Å, c = 21.504 Å, α = 89.95 °, β = 89.99 °, γ = 60.03 °
Na: neighbours 6 to 8 O at 2.28–3.00 Å
Ti: neighbours 6 O at 1.80–2.13 Å
Si: neighbours 4 O at 1.60–1.64 Å
P: neighbours 4 O at 1.51–1.55 Å
O: neighbours 0 to 1 P at 1.51–1.55 Å, 1 Ti at 1.80–2.13 Å, 0 to 3 Na at 2.28–3.00 Å, 0 to 1 Si at 1.60–1.64 Å
Volume 471.3 Å³ per formula unit, formation energy -10872 kJ/mol

---

### Na3YTiSiP2O12
Space group Cc (No. 9), 80 atoms in the conventional cell
Cell: a = 15.357 Å, b = 9.014 Å, c = 8.918 Å, β = 124.42 °
Na ×4 at 0.2474 0.7776 0.4995; neighbours 6 O at 2.25–2.66 Å
Na ×4 at 0.5071 0.8830 0.7509; neighbours 7 O at 2.36–2.87 Å
Na ×4 at 0.8150 0.0700 0.9010; neighbours 7 O at 2.42–2.66 Å
Y ×4 at 0.3915 0.7563 0.3552; neighbours 6 O at 2.04–2.29 Å
Ti ×4 at 0.6018 0.7396 0.1464; neighbours 6 O at 1.89–2.19 Å
Si ×4 at 0.3535 0.1209 0.4460; neighbours 4 O at 1.58–1.69 Å
P ×4 at 0.5033 0.5415 0.7751; neighbours 4 O at 1.50–1.58 Å
P ×4 at 0.6453 0.0883 0.0390; neighbours 4 O at 1.51–1.57 Å
O ×4 at 0.3506 0.9445 0.4639; neighbours 1 Si at 1.60 Å, 1 Y at 2.21 Å, 2 Na at 2.33–2.38 Å
O ×4 at 0.6564 0.9174 0.0511; neighbours 1 P at 1.55 Å, 1 Ti at 2.19 Å, 3 Na at 2.36–2.66 Å
O ×4 at 0.5568 0.4232 0.7211; neighbours 1 P at 1.58 Å, 1 Ti at 1.90 Å
O ×4 at 0.9431 0.9675 0.8405; neighbours 1 P at 1.50 Å, 1 Y at 2.20 Å, 1 Na at 2.49 Å
O ×4 at 0.7338 0.1519 0.2212; neighbours 1 P at 1.52 Å, 1 Y at 2.21 Å, 2 Na at 2.42–2.63 Å
O ×4 at 0.2492 0.1852 0.2558; neighbours 1 Si at 1.64 Å, 1 Ti at 1.96 Å, 2 Na at 2.29–2.47 Å
O ×4 at 0.6442 0.1356 0.8687; neighbours 1 P at 1.57 Å, 1 Ti at 2.04 Å, 2 Na at 2.54–2.87 Å
O ×4 at 0.3545 0.2109 0.5986; neighbours 1 Si at 1.58 Å, 1 Y at 2.04 Å, 1 Na at 2.48 Å
O ×4 at 0.5425 0.1328 0.0117; neighbours 1 P at 1.51 Å, 1 Y at 2.16 Å, 1 Na at 2.49 Å
O ×4 at 0.4674 0.1770 0.4759; neighbours 1 Si at 1.69 Å, 1 Ti at 1.89 Å, 1 Na at 2.46 Å
O ×4 at 0.4268 0.6382 0.6113; neighbours 1 P at 1.53 Å, 1 Y at 2.29 Å, 3 Na at 2.49–2.66 Å
O ×4 at 0.5898 0.6404 0.9270; neighbours 1 P at 1.54 Å, 1 Ti at 2.06 Å, 2 Na at 2.25–2.57 Å
Volume 254.6 Å³ per formula unit, formation energy -5604 kJ/mol

---

### Na6ZnTi3Si2P4O24
Space group P1 (No. 1), 40 atoms in the conventional cell
Cell: a = 8.733 Å, b = 8.759 Å, c = 8.760 Å, α = 90.04 °, β = 119.79 °, γ = 119.88 °
Na ×1 at 0.4961 0.4945 0.0032; neighbours 6 O at 2.37–2.53 Å
Na ×1 at 0.5058 0.9980 0.5124; neighbours 6 O at 2.31–2.55 Å
Na ×1 at 0.9629 0.5863 0.2102; neighbours 7 O at 2.30–2.99 Å
Na ×1 at 0.0081 0.3802 0.7691; neighbours 7 O at 2.26–2.80 Å
Na ×1 at 0.3928 0.1310 0.7613; neighbours 7 O at 2.25–2.89 Å
Na ×1 at 0.6489 0.8922 0.2454; neighbours 8 O at 2.33–2.76 Å
Ti ×1 at 0.7957 0.6450 0.4442; neighbours 6 O at 1.80–2.08 Å
Ti ×1 at 0.2137 0.8569 0.0594; neighbours 6 O at 1.86–2.12 Å
Ti ×1 at 0.2056 0.3557 0.5559; neighbours 6 O at 1.84–2.12 Å
Zn ×1 at 0.7916 0.1390 0.9473; neighbours 5 O at 1.97–2.13 Å
Si ×1 at 0.7001 0.2489 0.2440; neighbours 4 O at 1.59–1.66 Å
Si ×1 at 0.2972 0.7476 0.7550; neighbours 4 O at 1.57–1.65 Å
P ×1 at 0.0131 0.9623 0.2625; neighbours 4 O at 1.50–1.56 Å
P ×1 at 0.9942 0.0358 0.7378; neighbours 4 O at 1.50–1.56 Å
P ×1 at 0.2877 0.5382 0.2395; neighbours 4 O at 1.50–1.56 Å
P ×1 at 0.7070 0.4730 0.7504; neighbours 4 O at 1.51–1.54 Å
O ×1 at 0.6907 0.4231 0.2868; neighbours 1 Si at 1.62 Å, 1 Ti at 1.87 Å, 2 Na at 2.51 Å
O ×1 at 0.2922 0.7174 0.2517; neighbours 1 P at 1.55 Å, 1 Ti at 2.12 Å, 3 Na at 2.32–2.73 Å
O ×1 at 0.2902 0.5601 0.7281; neighbours 1 Si at 1.63 Å, 1 Ti at 1.90 Å, 2 Na at 2.39–2.47 Å
O ×1 at 0.6932 0.2951 0.7225; neighbours 1 P at 1.51 Å, 3 Na at 2.26–2.49 Å
O ×1 at 0.1578 0.1193 0.4499; neighbours 1 P at 1.54 Å, 1 Ti at 2.02 Å, 1 Na at 2.43 Å
O ×1 at 0.8622 0.9967 0.1107; neighbours 1 P at 1.50 Å, 1 Zn at 1.97 Å, 1 Na at 2.49 Å
O ×1 at 0.8674 0.8918 0.5497; neighbours 1 P at 1.52 Å, 1 Ti at 2.00 Å, 1 Na at 2.39 Å
O ×1 at 0.1207 0.9757 0.8937; neighbours 1 P at 1.56 Å, 1 Ti at 1.88 Å, 1 Na at 2.89 Å
O ×1 at 0.4921 0.5887 0.2576; neighbours 1 P at 1.53 Å, 1 Ti at 2.08 Å, 2 Na at 2.34–2.40 Å
O ×1 at 0.5052 0.0600 0.2307; neighbours 1 Si at 1.63 Å, 1 Ti at 1.89 Å, 2 Na at 2.33–2.53 Å
O ×1 at 0.5167 0.4365 0.7514; neighbours 1 P at 1.53 Å, 1 Ti at 2.07 Å, 2 Na at 2.35–2.38 Å
O ×1 at 0.4764 0.9274 0.7550; neighbours 1 Si at 1.57 Å, 1 Zn at 2.04 Å, 2 Na at 2.25–2.31 Å
O ×1 at 0.2801 0.4791 0.4052; neighbours 1 P at 1.56 Å, 1 Ti at 1.87 Å
O ×1 at 0.7029 0.2494 0.0642; neighbours 1 Si at 1.59 Å, 1 Zn at 2.03 Å, 2 Na at 2.35–2.44 Å
O ×1 at 0.7031 0.5493 0.5921; neighbours 1 P at 1.53 Å, 1 Ti at 1.84 Å
O ×1 at 0.2954 0.7681 0.9415; neighbours 1 Si at 1.65 Å, 1 Ti at 1.86 Å, 2 Na at 2.51–2.80 Å
O ×1 at 0.0921 0.3841 0.0594; neighbours 1 P at 1.50 Å, 1 Zn at 2.07 Å, 1 Na at 2.26 Å
O ×1 at 0.9207 0.2733 0.4197; neighbours 1 Si at 1.66 Å, 1 Ti at 1.84 Å, 2 Na at 2.76–2.79 Å
O ×1 at 0.9175 0.6256 0.9350; neighbours 1 P at 1.54 Å, 1 Ti at 1.99 Å, 1 Na at 2.30 Å
O ×1 at 0.0627 0.6995 0.5871; neighbours 1 Si at 1.64 Å, 1 Ti at 1.80 Å, 1 Na at 2.99 Å
O ×1 at 0.8614 0.7708 0.2695; neighbours 1 P at 1.56 Å, 1 Ti at 2.03 Å, 3 Na at 2.36–2.53 Å
O ×1 at 0.1596 0.9391 0.2320; neighbours 1 P at 1.53 Å, 1 Ti at 2.02 Å, 2 Na at 2.55–2.63 Å
O ×1 at 0.1716 0.2232 0.7504; neighbours 1 P at 1.55 Å, 1 Ti at 2.12 Å, 3 Na at 2.37–2.48 Å
O ×1 at 0.8476 0.0622 0.7585; neighbours 1 P at 1.50 Å, 1 Zn at 2.13 Å, 2 Na at 2.39–2.41 Å
Volume 476.1 Å³ per formula unit, formation energy -10620 kJ/mol

---

### Na4ZnTiSiP2O12
Space group Cc (No. 9), 252 atoms in the conventional cell
Cell: a = 15.441 Å, b = 8.889 Å, c = 21.201 Å, β = 90.60 °
Na: neighbours 6 to 8 O at 2.22–3.04 Å
Ti: neighbours 6 O at 1.80–2.22 Å
Zn: neighbours 5 to 6 O at 1.91–2.34 Å
Si: neighbours 4 O at 1.57–1.72 Å
P: neighbours 4 O at 1.50–1.57 Å
O: neighbours 0 to 1 Si at 1.57–1.72 Å, 0 to 1 Zn at 1.91–2.34 Å, 1 to 4 Na at 2.22–3.04 Å, 0 to 1 P at 1.50–1.57 Å, 0 to 1 Ti at 1.80–2.22 Å
Volume 242.5 Å³ per formula unit, formation energy -5334 kJ/mol